Crystal structures (calculated, ±5 kJ/mol per atom)

### KVH4O7
Space group P1 (No. 1), 26 atoms in the conventional cell
Cell: a = 5.959 Å, b = 7.536 Å, c = 8.123 Å, α = 72.09 °, β = 79.58 °, γ = 67.69 °
K ×1 at 0.9859 0.9737 0.9374; neighbours 8 O at 2.66–3.50 Å
K ×1 at 0.8510 0.5584 0.6276; neighbours 10 O at 2.68–3.42 Å
V ×1 at 0.5107 0.1033 0.6049; neighbours 6 O at 1.62–2.14 Å
V ×1 at 0.3058 0.3799 0.9408; neighbours 7 O at 1.61–2.39 Å
H ×1 at 0.3436 0.3294 0.2684; neighbours 1 O at 0.99 Å
H ×1 at 0.5249 0.4450 0.1730; neighbours 1 O at 0.98 Å
H ×1 at 0.3817 0.9315 0.4400; neighbours 1 O at 0.97 Å
H ×1 at 0.5672 0.9871 0.2982; neighbours 1 O at 0.99 Å
H ×1 at 0.5675 0.6966 0.1989; neighbours 1 O at 1.00 Å
H ×1 at 0.8175 0.5193 0.1676; neighbours 1 O at 0.98 Å
H ×1 at 0.7432 0.3264 0.3904; neighbours 1 O at 0.98 Å
H ×1 at 0.9360 0.1627 0.5187; neighbours 1 O at 0.99 Å
O ×1 at 0.4922 0.0367 0.0836; neighbours 1 O at 1.33 Å, 1 V at 2.39 Å, 1 K at 2.88 Å
O ×1 at 0.3757 0.9101 0.1102; neighbours 1 O at 1.33 Å, 1 K at 2.74 Å
O ×1 at 0.2279 0.3124 0.4700; neighbours 1 O at 1.50 Å, 1 V at 2.03 Å, 1 K at 2.72 Å
O ×1 at 0.1696 0.1467 0.6068; neighbours 1 O at 1.50 Å, 1 V at 1.93 Å, 2 K at 2.82–3.00 Å
O ×1 at 0.4414 0.3176 0.7241; neighbours 1 O at 1.45 Å, 2 V at 1.92–2.01 Å, 2 K at 3.40 Å
O ×1 at 0.6241 0.3106 0.8252; neighbours 1 O at 1.45 Å, 1 V at 1.91 Å, 2 K at 2.66–2.68 Å
O ×1 at 0.0394 0.3153 0.9304; neighbours 1 O at 1.44 Å, 1 V at 1.85 Å, 2 K at 2.69 Å
O ×1 at 0.0526 0.3294 0.1004; neighbours 1 O at 1.44 Å, 1 V at 1.88 Å, 1 K at 3.50 Å
O ×1 at 0.6491 0.9047 0.7495; neighbours 1 V at 1.62 Å, 2 K at 2.83–3.00 Å
O ×1 at 0.2100 0.6185 0.8727; neighbours 1 V at 1.61 Å, 2 K at 2.67–3.40 Å
O ×1 at 0.4466 0.3574 0.1598; neighbours 2 H at 0.98 Å, 1 V at 2.04 Å
O ×1 at 0.5440 0.9365 0.4251; neighbours 2 H at 0.97–0.99 Å, 1 V at 2.14 Å, 1 K at 2.90 Å
O ×1 at 0.6759 0.5582 0.2487; neighbours 2 H at 0.98–1.00 Å, 1 K at 3.42 Å
O ×1 at 0.7876 0.1891 0.4623; neighbours 2 H at 0.98–0.99 Å, 1 V at 2.04 Å
Volume 160.1 Å³ per formula unit, formation energy −1577 kJ/mol

### KVH4O7
Space group P1 (No. 1), 26 atoms in the conventional cell
Cell: a = 6.454 Å, b = 7.457 Å, c = 7.618 Å, α = 67.35 °, β = 66.83 °, γ = 84.46 °
K ×1 at 0.0032 0.9970 0.9992; neighbours 9 O at 2.72–3.27 Å
K ×1 at 0.1859 0.4470 0.4430; neighbours 8 O at 2.69–3.31 Å
V ×1 at 0.5326 0.2474 0.8773; neighbours 7 O at 1.60–2.58 Å
V ×1 at 0.6735 0.0417 0.5778; neighbours 7 O at 1.59–2.56 Å
H ×1 at 0.6198 0.6621 0.6784; neighbours 1 O at 0.99 Å
H ×1 at 0.4253 0.7741 0.6019; neighbours 1 O at 1.00 Å
H ×1 at 0.6440 0.5115 0.0409; neighbours 1 O at 0.98 Å
H ×1 at 0.5781 0.7172 0.0358; neighbours 1 O at 0.97 Å
H ×1 at 0.3451 0.8855 0.3417; neighbours 1 O at 0.98 Å
H ×1 at 0.1256 0.8456 0.5447; neighbours 1 O at 0.98 Å
H ×1 at 0.8529 0.5800 0.1638; neighbours 1 O at 0.98 Å
H ×1 at 0.0982 0.5299 0.0684; neighbours 1 O at 0.97 Å
O ×1 at 0.3034 0.3430 0.9716; neighbours 1 V at 1.60 Å, 1 K at 3.27 Å
O ×1 at 0.8010 0.0939 0.3361; neighbours 1 V at 1.59 Å, 1 K at 2.72 Å
O ×1 at 0.5292 0.7782 0.6688; neighbours 2 H at 0.99 Å, 1 V at 2.00 Å
O ×1 at 0.5874 0.5873 0.1283; neighbours 2 H at 0.97 Å, 1 K at 2.69 Å
O ×1 at 0.2635 0.7889 0.4797; neighbours 2 H at 0.98 Å, 1 K at 2.78 Å
O ×1 at 0.0055 0.6000 0.1522; neighbours 2 H at 0.97 Å, 2 K at 2.72 Å
O ×1 at 0.4467 0.9841 0.9587; neighbours 1 O at 1.46 Å, 2 V at 1.88–2.56 Å, 1 K at 2.75 Å
O ×1 at 0.5441 0.0149 0.0889; neighbours 1 O at 1.46 Å, 1 V at 1.88 Å, 1 K at 2.77 Å
O ×1 at 0.7495 0.4594 0.6955; neighbours 1 O at 1.46 Å, 1 V at 1.90 Å, 1 K at 2.73 Å
O ×1 at 0.7649 0.3640 0.8964; neighbours 1 O at 1.46 Å, 1 V at 1.88 Å, 2 K at 2.99–3.31 Å
O ×1 at 0.5224 0.2716 0.6053; neighbours 1 O at 1.46 Å, 2 V at 1.93–2.04 Å, 1 K at 2.88 Å
O ×1 at 0.3762 0.1224 0.6242; neighbours 1 O at 1.46 Å, 1 V at 1.89 Å, 2 K at 2.73–2.79 Å
O ×1 at 0.8794 0.1128 0.6605; neighbours 1 O at 1.45 Å, 2 V at 1.87–2.58 Å, 2 K at 2.80–2.84 Å
O ×1 at 0.8715 0.9056 0.7044; neighbours 1 O at 1.45 Å, 1 V at 1.89 Å, 1 K at 3.00 Å
Volume 155.2 Å³ per formula unit, formation energy −1718 kJ/mol